# Relaxed crystal structures (computed, from a machine-learned potential, ±0.03 eV per atom)

### NaMnCPO7
Space group P2_1/c (No. 14), 44 atoms in the conventional cell
Cell: a = 10.198 Å, b = 6.072 Å, c = 10.095 Å, β = 117.80 °
Na ×4 at 0.2264 0.0809 0.7690
Mn ×4 at 0.3451 0.7565 0.0379
P ×4 at 0.4370 0.2480 0.1113
C ×4 at 0.0917 0.7377 0.9687
O ×4 at 0.0390 0.2673 0.0663
O ×4 at 0.1497 0.7581 0.8763
O ×4 at 0.2024 0.7222 0.1067
O ×4 at 0.3212 0.0643 0.0373
O ×4 at 0.3575 0.4520 0.0216
O ×4 at 0.4740 0.2294 0.7768
O ×4 at 0.4231 0.8031 0.9011
Volume 138.2 Å³ per formula unit, formation energy -22.18 eV per formula unit

---

### Na3Mn2C2P2O14
Space group P-1 (No. 2), 46 atoms in the conventional cell
Cell: a = 8.141 Å, b = 8.218 Å, c = 10.098 Å, α = 107.78 °, β = 107.17 °, γ = 103.57 °
Na ×2 at 0.7696 0.7673 0.7658
Na ×2 at 0.2884 0.2234 0.7590
Na ×2 at 0.0050 0.5151 0.7713
Mn ×2 at 0.8036 0.0617 0.6524
Mn ×2 at 0.3090 0.5582 0.6504
P ×2 at 0.0506 0.7961 0.5685
P ×2 at 0.5559 0.3197 0.5797
C ×2 at 0.9821 0.2215 0.9175
C ×2 at 0.4780 0.7458 0.9100
O ×2 at 0.9319 0.6949 0.9446
O ×2 at 0.4246 0.1649 0.9576
O ×2 at 0.3307 0.5954 0.8527
O ×2 at 0.8296 0.0798 0.8524
O ×2 at 0.0303 0.2647 0.8163
O ×2 at 0.5037 0.7775 0.7952
O ×2 at 0.1403 0.6814 0.6405
O ×2 at 0.9802 0.9005 0.6756
O ×2 at 0.6788 0.2549 0.6778
O ×2 at 0.4757 0.4326 0.6806
O ×2 at 0.5978 0.8310 0.5633
O ×2 at 0.6787 0.4563 0.5375
O ×2 at 0.1843 0.9279 0.5344
O ×2 at 0.1088 0.3362 0.5859
Volume 287.1 Å³ per formula unit, formation energy -48.40 eV per formula unit

---

### Na5Mn2C2P2O14
Space group P-1 (No. 2), 50 atoms in the conventional cell
Cell: a = 5.128 Å, b = 10.974 Å, c = 11.175 Å, α = 107.59 °, β = 90.09 °, γ = 90.11 °
Na ×2 at 0.7753 0.8947 0.1270
Na ×2 at 0.2492 0.6237 0.3720
Na ×2 at 0.2450 0.3637 0.1220
Na ×2 at 0.2437 0.8787 0.6301
Na ×2 at 0.7534 0.4058 0.3284
Mn ×2 at 0.2266 0.7010 0.0585
Mn ×2 at 0.7817 0.8057 0.4437
P ×2 at 0.2968 0.9131 0.3328
P ×2 at 0.6925 0.5796 0.1597
C ×2 at 0.7144 0.1637 0.0838
C ×2 at 0.7400 0.6546 0.5923
O ×2 at 0.1967 0.8559 0.1964
O ×2 at 0.5975 0.9051 0.3329
O ×2 at 0.8320 0.6534 0.0838
O ×2 at 0.1866 0.8340 0.4137
O ×2 at 0.3917 0.6000 0.1512
O ×2 at 0.7926 0.9487 0.6188
O ×2 at 0.7431 0.4341 0.1075
O ×2 at 0.7716 0.6182 0.2977
O ×2 at 0.5352 0.6940 0.5488
O ×2 at 0.5065 0.1925 0.0349
O ×2 at 0.9307 0.2037 0.0422
O ×2 at 0.9654 0.6794 0.5553
O ×2 at 0.2752 0.8912 0.8342
O ×2 at 0.2808 0.4105 0.3301
Volume 299.7 Å³ per formula unit, formation energy -56.13 eV per formula unit

---

### Na5Mn2C2P2O14
Space group P-1 (No. 2), 50 atoms in the conventional cell
Cell: a = 8.259 Å, b = 8.362 Å, c = 10.295 Å, α = 108.59 °, β = 107.49 °, γ = 103.34 °
Na ×2 at 0.8030 0.5491 0.0799
Na ×2 at 0.0083 0.0137 0.2325
Na ×2 at 0.4847 0.4707 0.2493
Na ×2 at 0.2497 0.7528 0.2559
Na ×2 at 0.7263 0.2276 0.2302
Mn ×2 at 0.6946 0.9429 0.3588
Mn ×2 at 0.1880 0.4445 0.3593
P ×2 at 0.9320 0.6897 0.4196
P ×2 at 0.4357 0.1806 0.4225
C ×2 at 0.5212 0.7653 0.0771
C ×2 at 0.0258 0.2850 0.0649
O ×2 at 0.0487 0.7857 0.0773
O ×2 at 0.5510 0.3079 0.0640
O ×2 at 0.1756 0.4248 0.1337
O ×2 at 0.6669 0.9129 0.1534
O ×2 at 0.4596 0.6987 0.1561
O ×2 at 0.9588 0.2277 0.1464
O ×2 at 0.0222 0.6029 0.3218
O ×2 at 0.8322 0.7866 0.3353
O ×2 at 0.5286 0.0729 0.3370
O ×2 at 0.3281 0.2546 0.3248
O ×2 at 0.9288 0.1759 0.4221
O ×2 at 0.2983 0.0439 0.4500
O ×2 at 0.7908 0.5415 0.4284
O ×2 at 0.4249 0.6725 0.4263
Volume 299.7 Å³ per formula unit, formation energy -56.15 eV per formula unit

---

### Na5Mn2C2P2O14
Space group P2_1/m (No. 11), 50 atoms in the conventional cell
Cell: a = 10.240 Å, b = 6.577 Å, c = 10.255 Å, β = 119.88 °
Na ×2 at 0.6543 0.7500 0.5807
Na ×4 at 0.5046 0.9938 0.7530
Na ×4 at 0.9998 0.9983 0.7371
Mn ×2 at 0.7926 0.2500 0.8586
Mn ×2 at 0.2904 0.2500 0.8595
P ×2 at 0.8533 0.7500 0.9127
P ×2 at 0.3650 0.7500 0.9237
C ×2 at 0.6625 0.2500 0.5624
C ×2 at 0.1833 0.2500 0.5803
O ×2 at 0.8857 0.7500 0.5603
O ×2 at 0.4041 0.7500 0.5804
O ×2 at 0.5824 0.2500 0.6283
O ×2 at 0.1144 0.2500 0.6595
O ×2 at 0.8069 0.2500 0.6464
O ×2 at 0.3271 0.2500 0.6604
O ×4 at 0.7648 0.9351 0.8204
O ×4 at 0.2854 0.9417 0.8340
O ×2 at 0.5299 0.7500 0.9482
O ×2 at 0.6226 0.2500 0.9228
O ×2 at 0.0115 0.7500 0.9293
O ×2 at 0.1310 0.2500 0.9294
Volume 299.4 Å³ per formula unit, formation energy -56.00 eV per formula unit

---

### Na5Mn2C2P2O14
Space group P-1 (No. 2), 50 atoms in the conventional cell
Cell: a = 8.281 Å, b = 8.373 Å, c = 8.913 Å, α = 89.35 °, β = 88.90 °, γ = 77.18 °
Na ×2 at 0.7634 0.9957 0.0780
Na ×2 at 0.6214 0.3906 0.2257
Na ×2 at 0.9114 0.5989 0.2362
Na ×2 at 0.3642 0.1490 0.2475
Na ×2 at 0.1151 0.8826 0.2586
Mn ×2 at 0.5183 0.7350 0.3581
Mn ×2 at 0.0130 0.2386 0.3600
P ×2 at 0.7153 0.0271 0.4208
P ×2 at 0.2337 0.5255 0.4231
C ×2 at 0.9998 0.2446 0.0652
C ×2 at 0.4798 0.7715 0.0770
O ×2 at 0.5234 0.2246 0.0644
O ×2 at 0.0048 0.7644 0.0767
O ×2 at 0.5939 0.6690 0.1510
O ×2 at 0.1110 0.1397 0.1370
O ×2 at 0.8971 0.3502 0.1434
O ×2 at 0.3739 0.8699 0.1580
O ×2 at 0.8449 0.0778 0.3186
O ×2 at 0.3860 0.5732 0.3463
O ×2 at 0.6439 0.9036 0.3291
O ×2 at 0.1814 0.3968 0.3275
O ×2 at 0.5710 0.1803 0.4502
O ×2 at 0.7229 0.5406 0.4174
O ×2 at 0.2148 0.0440 0.4308
O ×2 at 0.0908 0.6788 0.4327
Volume 301.2 Å³ per formula unit, formation energy -56.15 eV per formula unit

* * *

# Relaxed crystal structures (±0.03 eV/atom)

Na5Mn2C2P2O14
Space group P2_1/m (No. 11), 50 atoms in the conventional cell
Cell: a = 8.905 Å, b = 6.551 Å, c = 10.307 Å, β = 90.88 °
Na ×2; neighbours 6 O at 2.30–2.58 Å
Na ×4; neighbours 7 O at 2.25–2.91 Å
Na ×4; neighbours 7 O at 2.26–2.97 Å
Mn ×2; neighbours 6 O at 2.09–2.27 Å
Mn ×2; neighbours 6 O at 1.90–2.28 Å
P ×2; neighbours 4 O at 1.53–1.55 Å
P ×2; neighbours 4 O at 1.52–1.57 Å
C ×2; neighbours 3 O at 1.28–1.30 Å
C ×2; neighbours 3 O at 1.25–1.32 Å
O ×2; neighbours 1 C at 1.28 Å, 3 Na at 2.25–2.30 Å
O ×2; neighbours 1 C at 1.25 Å, 3 Na at 2.26–2.36 Å
O ×2; neighbours 1 C at 1.28 Å, 1 Mn at 2.27 Å, 2 Na at 2.45 Å
O ×2; neighbours 1 C at 1.32 Å, 1 Mn at 1.95 Å, 3 Na at 2.41–2.58 Å
O ×2; neighbours 1 C at 1.30 Å, 1 Mn at 2.27 Å, 3 Na at 2.41–2.49 Å
O ×2; neighbours 1 C at 1.27 Å, 1 Mn at 2.28 Å, 2 Na at 2.29 Å
O ×4; neighbours 1 P at 1.53 Å, 1 Mn at 2.09 Å, 3 Na at 2.48–2.91 Å
O ×4; neighbours 1 P at 1.54 Å, 1 Mn at 2.03 Å, 2 Na at 2.52–2.97 Å
O ×2; neighbours 1 P at 1.55 Å, 1 Mn at 2.11 Å, 2 Na at 2.40 Å
O ×2; neighbours 1 P at 1.54 Å, 1 Mn at 2.07 Å, 2 Na at 2.36 Å
O ×2; neighbours 1 P at 1.57 Å, 1 Mn at 1.90 Å, 2 Na at 2.68 Å
O ×2; neighbours 1 P at 1.52 Å, 1 Mn at 2.18 Å, 2 Na at 2.33 Å
Volume 300.6 Å³ per formula unit, formation energy −2.243 eV/atom

Na3Mn2C2P2O14
Space group P-1 (No. 2), 46 atoms in the conventional cell
Cell: a = 6.274 Å, b = 8.999 Å, c = 10.237 Å, α = 89.92 °, β = 89.66 °, γ = 89.93 °
Na ×2; neighbours 7 O at 2.18–3.05 Å
Na ×2; neighbours 7 O at 2.19–2.84 Å
Na ×2; neighbours 7 O at 2.25–3.00 Å
Mn ×2; neighbours 6 O at 1.90–2.20 Å
Mn ×2; neighbours 6 O at 1.89–1.98 Å, 1 C at 2.37 Å
P ×2; neighbours 4 O at 1.51–1.55 Å
P ×2; neighbours 4 O at 1.50–1.56 Å
C ×2; neighbours 3 O at 1.24–1.32 Å
C ×2; neighbours 3 O at 1.21–1.33 Å, 1 Mn at 2.37 Å
O ×2; neighbours 1 C at 1.24 Å, 2 Na at 2.18 Å
O ×2; neighbours 1 C at 1.21 Å, 1 Na at 2.25 Å
O ×2; neighbours 1 C at 1.32 Å, 1 Mn at 1.90 Å, 1 Na at 2.44 Å
O ×2; neighbours 1 C at 1.33 Å, 1 Mn at 1.92 Å, 2 Na at 2.38–2.39 Å
O ×2; neighbours 1 C at 1.29 Å, 1 Mn at 2.20 Å, 2 Na at 2.23 Å
O ×2; neighbours 1 C at 1.32 Å, 1 Mn at 1.90 Å, 1 Na at 2.43 Å
O ×2; neighbours 1 P at 1.52 Å, 1 Mn at 1.96 Å, 2 Na at 2.37–3.05 Å
O ×2; neighbours 1 P at 1.51 Å, 1 Mn at 1.93 Å, 1 Na at 2.58 Å
O ×2; neighbours 1 P at 1.55 Å, 1 Mn at 1.94 Å, 2 Na at 2.46–3.00 Å
O ×2; neighbours 1 P at 1.54 Å, 1 Mn at 1.91 Å, 1 Na at 2.57 Å
O ×2; neighbours 1 P at 1.55 Å, 1 Mn at 1.94 Å, 2 Na at 2.61–2.84 Å
O ×2; neighbours 1 P at 1.55 Å, 1 Mn at 1.98 Å, 2 Na at 2.42 Å
O ×2; neighbours 1 P at 1.56 Å, 1 Mn at 1.89 Å, 1 Na at 2.66 Å
O ×2; neighbours 1 P at 1.50 Å, 1 Mn at 2.03 Å, 1 Na at 2.42 Å
Volume 289.0 Å³ per formula unit, formation energy −2.095 eV/atom